# Relaxed crystal structure (calculated, machine-learned potential, ±0.03 eV/atom)

### SiO2
Space group P2_1/m (No. 11), 288 atoms in the conventional cell
Cell: a = 13.329 Å, b = 19.715 Å, c = 20.058 Å, β = 90.00 °
Si: neighbours 4 O at 1.59–1.61 Å
O: neighbours 2 Si at 1.59–1.61 Å
Volume 54.9 Å³ per formula unit, formation energy −3.159 eV/atom